Crystal structures (calculated, ±0.03 eV per atom)

### BaSrCu3SmO7
Space group Pmm2 (No. 25), 13 atoms in the conventional cell
Cell: a = 3.771 Å, b = 3.867 Å, c = 11.527 Å
Ba ×1; neighbours 10 O at 2.71–2.99 Å
Sr ×1; neighbours 10 O at 2.71–2.90 Å
Sm ×1; neighbours 8 O at 2.39–2.42 Å
Cu ×1; neighbours 5 O at 1.91–2.27 Å
Cu ×1; neighbours 5 O at 1.90–2.12 Å
Cu ×1; neighbours 4 O at 1.83–1.94 Å
O ×1; neighbours 2 Cu at 1.95 Å, 2 Sm at 2.39 Å, 2 Ba at 2.94 Å
O ×1; neighbours 2 Cu at 1.91 Å, 2 Sm at 2.42 Å, 2 Ba at 2.99 Å
O ×1; neighbours 2 Cu at 1.95 Å, 2 Sm at 2.40 Å, 2 Sr at 2.84 Å
O ×1; neighbours 2 Cu at 1.90 Å, 2 Sm at 2.42 Å, 2 Sr at 2.90 Å
O ×1; neighbours 2 Cu at 1.85–2.27 Å, 4 Ba at 2.71 Å
O ×1; neighbours 2 Cu at 1.83–2.12 Å, 4 Sr at 2.71 Å
O ×1; neighbours 2 Cu at 1.94 Å, 2 Sr at 2.74 Å, 2 Ba at 2.89 Å
Volume 168.1 Å³ per formula unit, formation energy -27.13 eV per formula unit

---

### Ba2Cu2Sm2Ti2O11
Space group P4/mmm (No. 123), 19 atoms in the conventional cell
Cell: a = 3.883 Å, c = 15.586 Å
Ba ×2; neighbours 12 O at 2.77–3.10 Å
Sm ×1; neighbours 8 O at 2.43 Å
Sm ×1; neighbours 12 O at 2.62–2.75 Å
Ti ×2; neighbours 6 O at 1.84–1.97 Å
Cu ×2; neighbours 5 O at 1.95–2.34 Å
O ×4; neighbours 2 Ti at 1.95 Å, 2 Sm at 2.62 Å, 2 Ba at 3.10 Å
O ×4; neighbours 2 Cu at 1.95 Å, 2 Sm at 2.43 Å, 2 Ba at 2.90 Å
O ×2; neighbours 1 Ti at 1.84 Å, 1 Cu at 2.34 Å, 4 Ba at 2.77 Å
O ×1; neighbours 2 Ti at 1.97 Å, 4 Sm at 2.75 Å
Volume 235.0 Å³ per formula unit, formation energy -56.44 eV per formula unit

---

### Ba4Cu3SnO9
Space group Pm-3n (No. 223), 34 atoms in the conventional cell
Cell: a = 7.940 Å
Ba ×8; neighbours 9 O at 2.81 Å
Cu ×6; neighbours 4 O at 1.91–1.98 Å
Sn ×2; neighbours 6 O at 2.06 Å
O ×6; neighbours 2 Cu at 1.98 Å, 4 Ba at 2.81 Å
O ×12; neighbours 1 Cu at 1.91 Å, 1 Sn at 2.06 Å, 4 Ba at 2.81 Å
Volume 250.3 Å³ per formula unit, formation energy -35.51 eV per formula unit

---

### BaCuYSnO5
Space group P4mm (No. 99), 9 atoms in the conventional cell
Cell: a = 3.942 Å, c = 8.237 Å
Ba ×1; neighbours 8 O at 2.83–2.90 Å
Y ×1; neighbours 8 O at 2.38–2.48 Å
Cu ×1; neighbours 4 O at 1.97 Å
Sn ×1; neighbours 5 O at 1.96–2.07 Å
O ×2; neighbours 2 Sn at 2.07 Å, 2 Y at 2.48 Å
O ×2; neighbours 2 Cu at 1.97 Å, 2 Y at 2.38 Å, 2 Ba at 2.83 Å
O ×1; neighbours 1 Sn at 1.96 Å, 4 Ba at 2.90 Å
Volume 128.0 Å³ per formula unit, formation energy -21.88 eV per formula unit

---

### Ba7SrCu8O24
Space group Pm-3m (No. 221), 40 atoms in the conventional cell
Cell: a = 7.874 Å
Ba ×3; neighbours 12 O at 2.78–2.86 Å
Ba ×3; neighbours 12 O at 2.77–2.78 Å
Ba ×1; neighbours 12 O at 2.80 Å
Sr ×1; neighbours 12 O at 2.71 Å
Cu ×8; neighbours 6 O at 1.97 Å
O ×12; neighbours 2 Cu at 1.97 Å, 4 Ba at 2.77–2.80 Å
O ×12; neighbours 2 Cu at 1.97 Å, 1 Sr at 2.71 Å, 3 Ba at 2.78–2.86 Å
Volume 488.2 Å³ per formula unit, formation energy -56.86 eV per formula unit

---

### BaSrCu2O4
Space group P4/mmm (No. 123), 8 atoms in the conventional cell
Cell: a = 3.936 Å, c = 7.190 Å
Ba ×1; neighbours 8 O at 2.74 Å
Sr ×1; neighbours 8 O at 2.59 Å
Cu ×2; neighbours 4 O at 1.97 Å
O ×4; neighbours 2 Cu at 1.97 Å, 2 Sr at 2.59 Å, 2 Ba at 2.74 Å
Volume 111.4 Å³ per formula unit, formation energy -15.34 eV per formula unit

---

### TlBaSrCu2YO7
Space group Pm (No. 6), 13 atoms in the conventional cell
Cell: a = 3.830 Å, b = 3.808 Å, c = 12.187 Å, β = 90.14 °
Ba ×1; neighbours 9 O at 2.67–2.93 Å
Sr ×1; neighbours 9 O at 2.47–2.82 Å
Y ×1; neighbours 8 O at 2.38 Å
Tl ×1; neighbours 4 O at 2.08–2.32 Å
Cu ×1; neighbours 4 O at 1.91 Å
Cu ×1; neighbours 5 O at 1.92–2.28 Å
O ×1; neighbours 2 Cu at 1.91 Å, 2 Y at 2.38 Å, 2 Ba at 2.92 Å
O ×1; neighbours 2 Cu at 1.92 Å, 2 Y at 2.38 Å, 2 Ba at 2.92 Å
O ×1; neighbours 2 Cu at 1.92 Å, 2 Y at 2.39 Å, 2 Sr at 2.78 Å
O ×1; neighbours 2 Cu at 1.92 Å, 2 Y at 2.39 Å, 2 Sr at 2.78 Å
O ×1; neighbours 1 Tl at 2.08 Å, 4 Ba at 2.72–2.79 Å
O ×1; neighbours 1 Tl at 2.08 Å, 1 Cu at 2.28 Å, 4 Sr at 2.66–2.82 Å
O ×1; neighbours 2 Tl at 2.32 Å, 1 Sr at 2.47 Å, 1 Ba at 2.67 Å
Volume 177.8 Å³ per formula unit, formation energy -28.20 eV per formula unit

---

### BaSrCu4V4O16
Space group I-42d (No. 122), 104 atoms in the conventional cell
Cell: a = 12.655 Å, c = 8.069 Å
Ba ×4; neighbours 12 O at 2.76–3.07 Å
Sr ×4; neighbours 12 O at 2.62–3.15 Å
V ×8; neighbours 4 O at 1.71 Å
V ×8; neighbours 4 O at 1.68–1.76 Å
Cu ×16; neighbours 5 O at 1.92–2.28 Å
O ×16; neighbours 1 V at 1.72 Å, 1 Cu at 1.96 Å, 1 Ba at 2.76 Å, 1 Sr at 2.99 Å
O ×16; neighbours 1 V at 1.68 Å, 1 Cu at 2.28 Å, 1 Sr at 2.62 Å, 1 Ba at 3.07 Å
O ×16; neighbours 1 V at 1.71 Å, 1 Cu at 1.92 Å, 1 Ba at 2.83 Å
O ×16; neighbours 1 V at 1.76 Å, 2 Cu at 1.93–1.98 Å, 1 Sr at 3.15 Å
Volume 323.1 Å³ per formula unit, formation energy -55.73 eV per formula unit